# Relaxed crystal structures (calculated, from a machine-learned potential, ±1.2 kcal/mol per atom)

### CaAgZn
Space group C2/m (No. 12), 12 atoms in the conventional cell
Cell: a = 10.667 Å, b = 4.595 Å, c = 7.325 Å, β = 132.67 °
Ca ×4 at 0.9498 0.5000 0.6968; neighbours 6 Ag at 3.15–3.36 Å, 6 Zn at 3.18–3.35 Å, 4 Ca at 3.69–3.89 Å
Zn ×4 at 0.6597 0.5000 0.1032; neighbours 1 Zn at 2.63 Å, 3 Ag at 2.66–2.81 Å, 6 Ca at 3.18–3.35 Å
Ag ×4 at 0.8298 0.0000 0.2695; neighbours 3 Zn at 2.66–2.81 Å, 1 Ag at 2.82 Å, 6 Ca at 3.15–3.36 Å
Volume 66.0 Å³ per formula unit, formation energy -17 kcal/mol

### Ag3Cd
Space group R-3m (No. 166), 12 atoms in the conventional cell
Cell: a = 2.925 Å, c = 28.319 Å
Cd ×3 at 0.6667 0.3333 0.3333; neighbours 6 Cd at 2.93 Å, 6 Ag at 2.94 Å
Ag ×6 at 0.3333 0.6667 0.4184; neighbours 9 Ag at 2.86–2.93 Å, 3 Cd at 2.94 Å
Ag ×3 at 0.0000 0.0000 0.5000; neighbours 12 Ag at 2.86–2.93 Å
Volume 69.9 Å³ per formula unit, formation energy -2 kcal/mol
Same arrangement of atoms: Fe3Pt, Tc3Pd, MoPd3, OsPt3

### Ag3Cd
Space group I4/mmm (No. 139), 8 atoms in the conventional cell
Cell: a = 4.113 Å, c = 8.211 Å
Cd ×2 at 0.0000 0.0000 0.0000; neighbours 12 Ag at 2.91 Å
Ag ×4 at 0.0000 0.5000 0.2500; neighbours 8 Ag at 2.91 Å, 4 Cd at 2.91 Å
Ag ×2 at 0.5000 0.5000 0.0000; neighbours 8 Ag at 2.91 Å, 4 Cd at 2.91 Å
Volume 69.5 Å³ per formula unit, formation energy -6 kcal/mol
Same arrangement of atoms: RbSr3, MgIn3, RhPd3, GdY3

### Ag3Cd
Space group P6_3/mmc (No. 194), 8 atoms in the conventional cell
Cell: a = 5.803 Å, c = 4.759 Å
Cd ×2 at 0.3333 0.6667 0.7500; neighbours 12 Ag at 2.90–2.92 Å
Ag ×6 at 0.1655 0.3310 0.2500; neighbours 8 Ag at 2.88–2.92 Å, 4 Cd at 2.90–2.92 Å
Volume 69.4 Å³ per formula unit, formation energy -6 kcal/mol
Same arrangement of atoms: Mg3Sc, Li3Rh, Na3Ga, CrCo3

### AgCd3
Space group P-6m2 (No. 187), 4 atoms in the conventional cell
Cell: a = 3.065 Å, c = 9.531 Å
Cd ×1 at 0.3333 0.6667 0.0000; neighbours 12 Cd at 3.06 Å
Cd ×2 at 0.0000 0.0000 0.7387; neighbours 3 Ag at 2.88 Å, 9 Cd at 3.06 Å
Ag ×1 at 0.3333 0.6667 0.5000; neighbours 6 Cd at 2.88 Å, 6 Ag at 3.07 Å
Volume 77.6 Å³ per formula unit, formation energy -4 kcal/mol
Same arrangement of atoms: AgZn3, MnZn3, MoCo3, Cu3Zn

### AgCd
Space group Pm-3m (No. 221), 2 atoms in the conventional cell
Cell: a = 3.310 Å
Cd ×1 at 0.5000 0.5000 0.5000; neighbours 8 Ag at 2.87 Å, 6 Cd at 3.31 Å
Ag ×1 at 0.0000 0.0000 0.0000; neighbours 8 Cd at 2.87 Å, 6 Ag at 3.31 Å
Volume 36.3 Å³ per formula unit, formation energy -4 kcal/mol
Same arrangement of atoms: MgAg, FeAl, ZrCu, YbRh

# Relaxed crystal structure (±0.05 eV per atom)

DyAg2Cd
Space group Fm-3m (No. 225), 16 atoms in the conventional cell
Cell: a = 6.887 Å
Dy ×4 at 0.5000 0.5000 0.5000
Cd ×4 at 0.5000 0.0000 0.5000
Ag ×8 at 0.7500 0.7500 0.2500
Volume 81.7 Å³ per formula unit, formation energy −1.13 eV per formula unit